Isostructural Mg2XHo, X = Ce, Sm, Dy, Er and Lu, Fm-3m (No. 225) (computed, machine-learned potential, ±5 kJ/mol per atom)

{"compound": "Mg2CeHo", "a (Å)": "7.638", "volume per formula unit (Å³)": "111.4", "X–Mg distance (Å)": "3.31", "formation energy (kJ/mol)": "-38"}
{"compound": "Mg2SmHo", "a (Å)": "7.573", "volume per formula unit (Å³)": "108.6", "X–Mg distance (Å)": "3.28", "formation energy (kJ/mol)": "-42"}
{"compound": "Mg2DyHo", "a (Å)": "7.511", "volume per formula unit (Å³)": "105.9", "X–Mg distance (Å)": "3.25", "formation energy (kJ/mol)": "-41"}
{"compound": "Mg2ErHo", "a (Å)": "7.488", "volume per formula unit (Å³)": "105.0", "X–Mg distance (Å)": "3.24", "formation energy (kJ/mol)": "-39"}
{"compound": "Mg2LuHo", "a (Å)": "7.462", "volume per formula unit (Å³)": "103.9", "X–Mg distance (Å)": "3.23", "formation energy (kJ/mol)": "-33"}